Relaxed crystal structures (computed, machine-learned potential, ±1.2 kcal/mol per atom)

### Na2V3O7
Space group P-31c (No. 163), 72 atoms in the conventional cell
Cell: a = 10.835 Å, c = 9.486 Å
Na ×6 at 0.5091 0.0183 0.7500; neighbours 6 O at 2.41–2.86 Å
Na ×4 at 0.6667 0.3333 0.0678; neighbours 6 O at 2.33–2.40 Å
Na ×2 at 0.0000 0.0000 0.5000; neighbours 6 O at 2.42 Å
V ×12 at 0.6815 0.8802 0.0999; neighbours 5 O at 1.63–1.99 Å
V ×6 at 0.6845 0.8422 0.7500; neighbours 5 O at 1.63–1.96 Å
O ×12 at 0.7389 0.0402 0.7907; neighbours 3 V at 1.93–1.97 Å, 1 Na at 2.41 Å
O ×12 at 0.7580 0.9275 0.5675; neighbours 3 V at 1.92–1.99 Å, 1 Na at 2.42 Å
O ×6 at 0.5108 0.7554 0.7500; neighbours 1 V at 1.63 Å, 4 Na at 2.40–2.86 Å
O ×12 at 0.5210 0.8464 0.0593; neighbours 1 V at 1.63 Å, 2 Na at 2.33–2.45 Å
Volume 160.7 Å³ per formula unit, formation energy -680 kcal/mol

### Lu5Pd2In4
Space group Pbam (No. 55), 22 atoms in the conventional cell
Cell: a = 7.873 Å, b = 17.772 Å, c = 3.520 Å
Lu ×2 at 0.0000 0.5000 0.5000; neighbours 8 In at 3.14–3.25 Å, 6 Lu at 3.33–4.34 Å
Lu ×4 at 0.2430 0.2806 0.5000; neighbours 4 Pd at 2.87 Å, 6 In at 3.24–3.31 Å, 7 Lu at 3.52–4.34 Å
Lu ×4 at 0.1202 0.0820 0.5000; neighbours 2 Pd at 2.77 Å, 6 In at 3.13–3.27 Å, 6 Lu at 3.33–3.84 Å
In ×4 at 0.2078 0.9320 0.0000; neighbours 1 Pd at 2.93 Å, 8 Lu at 3.13–3.27 Å, 3 In at 3.25–3.52 Å
In ×4 at 0.0773 0.6498 0.0000; neighbours 2 Pd at 2.87–3.21 Å, 8 Lu at 3.20–3.31 Å, 3 In at 3.25–3.52 Å
Pd ×4 at 0.0283 0.1956 0.0000; neighbours 6 Lu at 2.77–2.88 Å, 3 In at 2.87–3.21 Å
Volume 246.2 Å³ per formula unit, formation energy -196 kcal/mol

### Ag2SnO3
Space group P6_322 (No. 182), 24 atoms in the conventional cell
Cell: a = 5.620 Å, c = 12.638 Å
Ag ×6 at 0.6780 0.6780 0.0000; neighbours 2 O at 2.07 Å
Ag ×2 at 0.6667 0.3333 0.2500; neighbours 6 O at 2.45 Å
Sn ×2 at 0.6667 0.3333 0.7500; neighbours 6 O at 2.06 Å
Sn ×2 at 0.0000 0.0000 0.7500; neighbours 6 O at 2.07 Å
O ×12 at 0.7214 0.6662 0.8381; neighbours 2 Sn at 2.06 Å, 2 Ag at 2.07–2.45 Å
Volume 86.4 Å³ per formula unit, formation energy -146 kcal/mol